## Crystal structures (calculated, machine-learned potential, ±0.05 eV per atom)

Y2RuCd
Space group Fm-3m (No. 225), 16 atoms in the conventional cell
Cell: a = 7.063 Å
Y ×8 at 0.2500 0.2500 0.7500; neighbours 4 Ru at 3.06 Å, 4 Cd at 3.06 Å, 6 Y at 3.53 Å
Cd ×4 at 0.5000 0.5000 0.5000; neighbours 8 Y at 3.06 Å, 6 Ru at 3.53 Å
Ru ×4 at 0.0000 0.5000 0.5000; neighbours 8 Y at 3.06 Å, 6 Cd at 3.53 Å
Volume 88.1 Å³ per formula unit, formation energy -1.16 eV per formula unit

Ca2H4AsF13
Space group P4_322 (No. 95), 80 atoms in the conventional cell
Cell: a = 7.118 Å, c = 17.482 Å
Ca ×8 at 0.2738 0.2579 0.7862; neighbours 9 F at 2.32–2.61 Å
As ×4 at 0.7819 0.0000 0.7500; neighbours 6 F at 1.71 Å
H ×8 at 0.4627 0.3811 0.9397; neighbours 1 F at 0.97 Å
H ×8 at 0.1100 0.6294 0.8726
F ×8 at 0.6124 0.1664 0.7662; neighbours 1 As at 1.71 Å, 1 Ca at 2.52 Å
F ×8 at 0.7818 0.9471 0.8456; neighbours 1 As at 1.71 Å, 1 Ca at 2.61 Å
F ×8 at 0.9539 0.1675 0.7635; neighbours 1 As at 1.73 Å, 1 Ca at 2.40 Å
F ×8 at 0.4389 0.2896 0.8998; neighbours 1 H at 0.97 Å, 1 Ca at 2.32 Å
F ×4 at 0.4849 0.5000 0.7500; neighbours 2 Ca at 2.37 Å
F ×8 at 0.1666 0.5617 0.8216; neighbours 2 Ca at 2.38–2.40 Å
F ×8 at 0.2974 0.9434 0.8212; neighbours 2 Ca at 2.33–2.37 Å
Volume 221.4 Å³ per formula unit, formation energy -53.24 eV per formula unit

Na5GaGe2
Space group P2_1/m (No. 11), 16 atoms in the conventional cell
Cell: a = 5.599 Å, b = 9.217 Å, c = 8.224 Å, β = 98.04 °
Na ×4 at 0.9043 0.4242 0.8114; neighbours 3 Ge at 3.11–3.17 Å, 8 Na at 3.21–3.90 Å, 1 Ga at 3.50 Å
Na ×4 at 0.3212 0.9281 0.6171; neighbours 3 Ge at 3.05–3.26 Å, 3 Ga at 3.23–3.46 Å, 7 Na at 3.25–4.06 Å
Na ×2 at 0.5700 0.7500 0.9827; neighbours 3 Ge at 2.93–2.99 Å, 8 Na at 3.54–3.90 Å
Ga ×2 at 0.8114 0.7500 0.5929; neighbours 2 Ge at 2.35 Å, 8 Na at 3.23–3.50 Å
Ge ×2 at 0.0435 0.7500 0.8553; neighbours 1 Ga at 2.36 Å, 8 Na at 2.98–3.15 Å
Ge ×2 at 0.5624 0.7500 0.3385; neighbours 1 Ga at 2.35 Å, 7 Na at 2.93–3.26 Å
Volume 210.1 Å³ per formula unit, formation energy -1.16 eV per formula unit

* * *

## Crystal structures (±0.05 eV/atom)

### Hg2GaSbCl4
Space group Pbcn (No. 60), 64 atoms in the conventional cell
Cell: a = 11.886 Å, b = 8.783 Å, c = 17.581 Å
Ga ×8 at 0.3944 0.5839 0.6243; neighbours 4 Cl at 2.15–2.19 Å
Hg ×8 at 0.7674 0.8250 0.6235; neighbours 2 Sb at 2.67 Å, 1 Cl at 3.14 Å
Hg ×4 at 0.5000 0.0378 0.7500; neighbours 2 Sb at 2.66 Å, 2 Cl at 3.17 Å
Hg ×4 at 0.0000 0.5000 0.5000; neighbours 2 Sb at 2.68 Å, 4 Cl at 3.18–3.22 Å
Sb ×8 at 0.8762 0.4408 0.1242; neighbours 4 Hg at 2.66–2.68 Å
Cl ×8 at 0.4236 0.3554 0.6642; neighbours 1 Ga at 2.15 Å
Cl ×8 at 0.7477 0.0943 0.9501; neighbours 1 Ga at 2.18 Å, 2 Hg at 3.14–3.18 Å
Cl ×8 at 0.6410 0.7374 0.7811; neighbours 1 Ga at 2.18 Å, 1 Hg at 3.17 Å
Cl ×8 at 0.5423 0.3410 0.0603; neighbours 1 Ga at 2.19 Å, 1 Hg at 3.22 Å
Volume 229.4 Å³ per formula unit, formation energy -0.915 eV/atom

### Li3Fe3Sn2O10
Space group P-1 (No. 2), 18 atoms in the conventional cell
Cell: a = 5.101 Å, b = 5.246 Å, c = 7.976 Å, α = 74.20 °, β = 74.59 °, γ = 76.93 °
Li ×2 at 0.5309 0.7938 0.3905; neighbours 5 O at 1.97–2.34 Å
Li ×1 at 0.0000 0.5000 0.5000; neighbours 4 O at 1.91–2.17 Å
Fe ×1 at 0.5000 0.0000 0.0000; neighbours 6 O at 2.00–2.05 Å
Fe ×2 at 0.0364 0.6856 0.1038; neighbours 6 O at 1.95–2.15 Å
Sn ×2 at 0.0129 0.8807 0.6970; neighbours 6 O at 1.99–2.12 Å
O ×2 at 0.2278 0.9499 0.8684; neighbours 3 Fe at 2.05–2.15 Å, 1 Sn at 2.11 Å, 1 Li at 2.34 Å
O ×2 at 0.7869 0.6779 0.9413; neighbours 3 Fe at 2.00–2.06 Å, 1 Sn at 2.12 Å
O ×2 at 0.7720 0.8963 0.5216; neighbours 2 Sn at 2.02–2.07 Å, 3 Li at 2.05–2.17 Å
O ×2 at 0.2699 0.8006 0.2197; neighbours 2 Fe at 1.96–2.00 Å, 1 Sn at 2.08 Å, 1 Li at 2.13 Å
O ×2 at 0.1835 0.5055 0.6780; neighbours 2 Li at 1.91–1.97 Å, 1 Fe at 1.95 Å, 1 Sn at 1.99 Å
Volume 195.2 Å³ per formula unit, formation energy -1.881 eV/atom

### Ti2MnFe
Space group Fm-3m (No. 225), 16 atoms in the conventional cell
Cell: a = 5.961 Å
Ti ×8 at 0.2500 0.2500 0.2500; neighbours 4 Fe at 2.58 Å, 4 Mn at 2.58 Å, 6 Ti at 2.98 Å
Mn ×4 at 0.0000 0.0000 0.0000; neighbours 8 Ti at 2.58 Å, 6 Fe at 2.98 Å
Fe ×4 at 0.5000 0.5000 0.5000; neighbours 8 Ti at 2.58 Å, 6 Mn at 2.98 Å
Volume 52.9 Å³ per formula unit, formation energy -0.253 eV/atom

### MgHf3SiS5O24
Space group P1 (No. 1), 102 atoms in the conventional cell
Cell: a = 8.712 Å, b = 8.726 Å, c = 22.602 Å, α = 89.41 °, β = 89.66 °, γ = 60.19 °
Hf: neighbours 6 O at 1.87–2.23 Å
Mg: neighbours 6 O at 1.90–2.18 Å
Si: neighbours 4 O at 1.55–1.66 Å
S: neighbours 4 O at 1.42–1.50 Å
O: neighbours 0 to 1 S at 1.42–1.50 Å, 0 to 1 Mg at 1.90–2.18 Å, 0 to 1 Hf at 1.87–2.23 Å, 0 to 1 Si at 1.55–1.66 Å
Volume 496.9 Å³ per formula unit, formation energy -2.409 eV/atom

### Cu
Space group P-3m1 (No. 164), 6 atoms in the conventional cell
Cell: a = 2.524 Å, c = 20.329 Å
Cu ×2 at 0.0000 0.0000 0.3463; neighbours 12 Cu at 2.52–2.54 Å
Cu ×2 at 0.6667 0.3333 0.2442; neighbours 9 Cu at 2.52 Å
Cu ×2 at 0.3333 0.6667 0.4486; neighbours 12 Cu at 2.52–2.55 Å
Volume 18.7 Å³ per formula unit, formation energy 0.196 eV/atom

### ScH13Cl2O7
Space group Pnnm (No. 58), 92 atoms in the conventional cell
Cell: a = 8.620 Å, b = 15.630 Å, c = 7.109 Å
Sc ×4 at 0.6308 0.4194 0.0000; neighbours 7 O at 2.06–2.20 Å
H ×4 at 0.7821 0.2541 0.0000; neighbours 1 O at 0.97 Å
H ×4 at 0.9160 0.3213 0.0000; neighbours 1 O at 0.98 Å
H ×4 at 0.3158 0.4069 0.0000; neighbours 1 O at 0.97 Å
H ×8 at 0.5929 0.2911 0.2930; neighbours 1 O at 0.98 Å
H ×8 at 0.4457 0.3486 0.2804; neighbours 1 O at 0.97 Å
H ×8 at 0.7730 0.5106 0.2902; neighbours 1 O at 0.97 Å
H ×8 at 0.8343 0.4168 0.3154; neighbours 1 O at 0.98 Å
H ×4 at 0.5200 0.1486 0.0000; neighbours 1 O at 0.97 Å
H ×4 at 0.3681 0.2037 0.0000; neighbours 1 O at 0.97 Å
Cl ×4 at 0.1626 0.2971 0.0000
Cl ×4 at 0.7697 0.1163 0.0000
O ×4 at 0.8033 0.3153 0.0000; neighbours 2 H at 0.97 Å, 1 Sc at 2.20 Å
O ×4 at 0.3972 0.4496 0.0000; neighbours 1 H at 0.97 Å, 2 Sc at 2.06 Å
O ×8 at 0.5376 0.3311 0.2113; neighbours 2 H at 0.97 Å, 1 Sc at 2.19 Å
O ×8 at 0.7879 0.4566 0.2251; neighbours 2 H at 0.97 Å, 1 Sc at 2.18 Å
O ×4 at 0.4074 0.1454 0.0000; neighbours 2 H at 0.97 Å
Volume 239.5 Å³ per formula unit, formation energy -1.413 eV/atom

### Bi2S6O21
Space group P-1 (No. 2), 58 atoms in the conventional cell
Cell: a = 6.549 Å, b = 10.161 Å, c = 11.477 Å, α = 90.99 °, β = 97.05 °, γ = 94.68 °
Bi ×2 at 0.8375 0.4148 0.7221; neighbours 8 O at 2.39–2.47 Å
Bi ×2 at 0.4161 0.9070 0.7346; neighbours 9 O at 2.35–2.87 Å
S ×2 at 0.3648 0.5541 0.7639; neighbours 4 O at 1.44–1.59 Å
S ×2 at 0.4167 0.1891 0.5498; neighbours 4 O at 1.43–1.60 Å
S ×2 at 0.7120 0.6719 0.9077; neighbours 4 O at 1.41–1.67 Å
S ×2 at 0.9263 0.0693 0.7746; neighbours 4 O at 1.43–1.62 Å
S ×2 at 0.6709 0.1686 0.9306; neighbours 4 O at 1.42–1.63 Å
S ×2 at 0.0379 0.2977 0.4595; neighbours 4 O at 1.43–1.63 Å
O ×2 at 0.6816 0.7773 0.8247; neighbours 1 S at 1.46 Å, 1 Bi at 2.41 Å
O ×2 at 0.2871 0.6777 0.7274; neighbours 1 S at 1.44 Å, 1 Bi at 2.41 Å
O ×2 at 0.3366 0.0581 0.5785; neighbours 1 S at 1.45 Å, 1 Bi at 2.42 Å
O ×2 at 0.8677 0.0883 0.9066; neighbours 2 S at 1.62 Å
O ×2 at 0.4873 0.5795 0.8915; neighbours 2 S at 1.59–1.67 Å
O ×2 at 0.7405 0.0086 0.7057; neighbours 1 S at 1.45 Å, 1 Bi at 2.35 Å
O ×2 at 0.8568 0.5820 0.8731; neighbours 1 S at 1.45 Å, 1 Bi at 2.39 Å
O ×2 at 0.9862 0.1994 0.7356; neighbours 1 S at 1.44 Å, 1 Bi at 2.47 Å
O ×2 at 0.2350 0.2830 0.5590; neighbours 2 S at 1.60–1.63 Å
O ×2 at 0.7098 0.2995 0.8859; neighbours 1 S at 1.45 Å, 1 Bi at 2.43 Å
O ×2 at 0.4674 0.1989 0.4314; neighbours 1 S at 1.44 Å, 1 Bi at 2.41 Å
O ×2 at 0.2020 0.4549 0.7811; neighbours 1 S at 1.44 Å, 1 Bi at 2.40 Å
O ×2 at 0.5728 0.2475 0.6384; neighbours 1 S at 1.43 Å, 1 Bi at 2.42 Å
O ×2 at 0.5112 0.5089 0.6906; neighbours 1 S at 1.45 Å, 1 Bi at 2.40 Å
O ×2 at 0.0900 0.9848 0.7932; neighbours 1 S at 1.43 Å, 1 Bi at 2.50 Å
O ×2 at 0.6789 0.1661 0.0550; neighbours 1 S at 1.42 Å, 1 Bi at 2.67 Å
O ×2 at 0.7383 0.7093 0.0278; neighbours 1 S at 1.41 Å
O ×2 at 0.9136 0.3735 0.5274; neighbours 1 S at 1.45 Å, 1 Bi at 2.39 Å
O ×2 at 0.9514 0.1677 0.4239; neighbours 1 S at 1.43 Å, 1 Bi at 2.87 Å
O ×2 at 0.1244 0.3739 0.3697; neighbours 1 S at 1.44 Å, 1 Bi at 2.42 Å
O ×2 at 0.4941 0.0928 0.8663; neighbours 1 S at 1.45 Å, 1 Bi at 2.38 Å
Volume 377.6 Å³ per formula unit, formation energy -1.408 eV/atom

### ErPd2Si2
Space group I4/mmm (No. 139), 10 atoms in the conventional cell
Cell: a = 4.076 Å, c = 9.913 Å
Er ×2 at 0.5000 0.5000 0.5000; neighbours 8 Si at 3.10 Å, 8 Pd at 3.21 Å, 4 Er at 4.08 Å
Si ×4 at 0.5000 0.5000 0.1159; neighbours 1 Si at 2.30 Å, 4 Pd at 2.43 Å, 4 Er at 3.10 Å
Pd ×4 at 0.5000 0.0000 0.2500; neighbours 4 Si at 2.43 Å, 4 Pd at 2.88 Å, 4 Er at 3.21 Å
Volume 82.4 Å³ per formula unit, formation energy -0.964 eV/atom